Crystal structure (computed, ±3 kJ/mol per atom)

ErSbO4
Space group P-1 (No. 2), 24 atoms in the conventional cell
Cell: a = 5.305 Å, b = 7.421 Å, c = 7.505 Å, α = 81.29 °, β = 88.13 °, γ = 89.75 °
Er ×2 at 0.7351 0.6118 0.1360; neighbours 8 O at 2.23–2.62 Å
Er ×2 at 0.7861 0.1076 0.1581; neighbours 8 O at 2.17–3.10 Å
Sb ×2 at 0.7625 0.1945 0.6638; neighbours 6 O at 1.92–2.00 Å
Sb ×2 at 0.2761 0.3082 0.3363; neighbours 6 O at 1.94–2.01 Å
O ×2 at 0.9108 0.6899 0.4340; neighbours 2 Sb at 1.96–2.00 Å, 1 Er at 2.60 Å
O ×2 at 0.3889 0.5604 0.3295; neighbours 2 Sb at 1.96–1.99 Å, 1 Er at 2.30 Å
O ×2 at 0.1290 0.0612 0.3333; neighbours 2 Sb at 1.98–2.00 Å, 1 Er at 2.27 Å
O ×2 at 0.5991 0.1947 0.4318; neighbours 2 Sb at 1.97–2.01 Å, 1 Er at 2.43 Å
O ×2 at 0.9624 0.1727 0.8857; neighbours 1 Sb at 1.99 Å, 3 Er at 2.21–2.52 Å
O ×2 at 0.4922 0.3247 0.1117; neighbours 1 Sb at 2.00 Å, 3 Er at 2.23–2.53 Å
O ×2 at 0.5295 0.8780 0.1846; neighbours 1 Sb at 1.92 Å, 3 Er at 2.17–3.10 Å
O ×2 at 0.0083 0.3812 0.1697; neighbours 1 Sb at 1.94 Å, 3 Er at 2.23–2.62 Å
Volume 73.0 Å³ per formula unit, formation energy -1578 kJ/mol

Crystal structures (±0.05 eV/atom)

### BaEuFeBiO6
Space group F-43m (No. 216), 40 atoms in the conventional cell
Cell: a = 8.139 Å
Ba ×4 at 0.5000 0.5000 0.5000; neighbours 12 O at 2.88 Å
Eu ×4 at 0.5000 0.5000 0.0000; neighbours 12 O at 2.88 Å
Fe ×4 at 0.2500 0.7500 0.2500; neighbours 6 O at 2.00 Å
Bi ×4 at 0.2500 0.2500 0.2500; neighbours 6 O at 2.07 Å
O ×24 at 0.9960 0.2500 0.2500; neighbours 1 Fe at 2.00 Å, 1 Bi at 2.07 Å, 2 Eu at 2.88 Å, 2 Ba at 2.88 Å
Volume 134.8 Å³ per formula unit, formation energy -2.128 eV/atom

---

### Na3P3O10
Space group Pnma (No. 62), 64 atoms in the conventional cell
Cell: a = 7.638 Å, b = 8.068 Å, c = 13.137 Å
Na ×4 at 0.0422 0.7500 0.2799; neighbours 6 O at 2.32–2.56 Å
Na ×8 at 0.3175 0.4902 0.4270; neighbours 6 O at 2.27–2.67 Å
P ×4 at 0.9801 0.2500 0.4630; neighbours 4 O at 1.48–1.61 Å
P ×8 at 0.7524 0.0719 0.3280; neighbours 4 O at 1.48–1.62 Å
O ×4 at 0.1717 0.2500 0.4774; neighbours 1 P at 1.48 Å, 2 Na at 2.33 Å
O ×4 at 0.1390 0.7500 0.4474; neighbours 1 P at 1.49 Å, 3 Na at 2.32–2.52 Å
O ×4 at 0.7359 0.2500 0.2734; neighbours 2 P at 1.61 Å
O ×8 at 0.9337 0.0958 0.3899; neighbours 2 P at 1.61 Å
O ×8 at 0.6087 0.0482 0.4020; neighbours 1 P at 1.48 Å, 2 Na at 2.27–2.36 Å
O ×8 at 0.7851 0.9465 0.2478; neighbours 1 P at 1.48 Å, 3 Na at 2.37–2.56 Å
O ×4 at 0.5310 0.7500 0.4033; neighbours 3 Na at 2.41–2.67 Å
Volume 202.4 Å³ per formula unit, formation energy -2.207 eV/atom

---

### Zr5V6Sb18
Space group I-42d (No. 122), 116 atoms in the conventional cell
Cell: a = 6.440 Å, c = 60.270 Å
Zr ×8 at 0.0000 0.5000 0.6122; neighbours 8 Sb at 2.87–3.11 Å, 4 Zr at 3.56 Å
Zr ×8 at 0.0000 0.5000 0.3369; neighbours 8 Sb at 2.81–3.16 Å, 2 V at 3.46 Å, 2 Zr at 3.56 Å
Zr ×4 at 0.5000 0.0000 0.7500; neighbours 8 Sb at 2.85–2.99 Å, 4 V at 3.49 Å
V ×8 at 0.0000 0.5000 0.7063; neighbours 8 Sb at 2.63–3.63 Å, 4 V at 3.47–3.48 Å
V ×8 at 0.0000 0.5000 0.5223; neighbours 8 Sb at 2.73–3.21 Å, 2 V at 3.47 Å, 2 Zr at 3.49 Å
V ×8 at 0.0000 0.5000 0.4343; neighbours 8 Sb at 2.70–3.58 Å, 2 Zr at 3.46 Å, 2 V at 3.48 Å
Sb ×16 at 0.8512 0.7327 0.4858; neighbours 4 V at 2.65–3.58 Å, 1 Zr at 2.85 Å, 3 Sb at 3.24–3.27 Å
Sb ×8 at 0.7500 0.6460 0.3750; neighbours 4 Zr at 2.90–2.96 Å, 4 Sb at 3.18–3.26 Å
Sb ×16 at 0.6665 0.6871 0.5419; neighbours 3 V at 2.70–2.95 Å, 2 Zr at 2.99–3.16 Å, 3 Sb at 3.17–3.24 Å
Sb ×16 at 0.8003 0.8459 0.3182; neighbours 3 V at 2.63–3.21 Å, 2 Zr at 2.81–3.11 Å, 3 Sb at 3.15–3.25 Å
Sb ×16 at 0.7724 0.6455 0.6535; neighbours 2 V at 2.72–3.63 Å, 3 Zr at 2.87–3.04 Å, 3 Sb at 3.15–3.26 Å
Volume 624.9 Å³ per formula unit, formation energy -0.359 eV/atom

---

### MnU2As2O24
Space group P1 (No. 1), 29 atoms in the conventional cell
Cell: a = 7.033 Å, b = 7.082 Å, c = 8.996 Å, α = 93.85 °, β = 98.13 °, γ = 90.35 °
U ×1 at 0.2576 0.2617 0.1035; neighbours 6 O at 1.80–2.19 Å
U ×1 at 0.7272 0.7567 0.8912; neighbours 6 O at 1.79–2.25 Å
Mn ×1 at 0.4020 0.4243 0.4956; neighbours 5 O at 1.57–1.96 Å
As ×1 at 0.7340 0.2621 0.9922; neighbours 4 O at 1.66–1.71 Å
As ×1 at 0.2434 0.7528 0.0061; neighbours 4 O at 1.66–1.71 Å
O ×1 at 0.5663 0.2378 0.1097; neighbours 1 As at 1.71 Å, 1 U at 2.17 Å
O ×1 at 0.4113 0.7834 0.8976; neighbours 1 As at 1.66 Å, 1 U at 2.24 Å
O ×1 at 0.9517 0.2987 0.1010; neighbours 1 As at 1.70 Å, 1 U at 2.17 Å
O ×1 at 0.0415 0.7003 0.8908; neighbours 1 As at 1.66 Å, 1 U at 2.25 Å
O ×1 at 0.7445 0.0715 0.8770; neighbours 1 As at 1.66 Å, 1 U at 2.24 Å
O ×1 at 0.2278 0.9567 0.1146; neighbours 1 As at 1.70 Å, 1 U at 2.18 Å
O ×1 at 0.6726 0.4427 0.8887; neighbours 1 As at 1.66 Å, 1 U at 2.25 Å
O ×1 at 0.2936 0.5694 0.1185; neighbours 1 As at 1.71 Å, 1 U at 2.19 Å
O ×1 at 0.2277 0.2436 0.9012; neighbours 1 U at 1.80 Å
O ×1 at 0.7707 0.7856 0.0923; neighbours 1 U at 1.79 Å
O ×1 at 0.3033 0.2839 0.3384; neighbours 1 Mn at 1.73 Å, 1 U at 2.09 Å
O ×1 at 0.6809 0.7263 0.6900; neighbours 1 U at 1.79 Å
O ×1 at 0.5947 0.3296 0.5594; neighbours 1 Mn at 1.57 Å
O ×1 at 0.4345 0.6232 0.4357; neighbours 1 Mn at 1.57 Å
O ×1 at 0.1749 0.3844 0.5936; neighbours 1 O at 1.27 Å, 1 Mn at 1.96 Å
O ×1 at 0.9850 0.6080 0.3682; neighbours 1 O at 1.20 Å
O ×1 at 0.9584 0.0365 0.3573; neighbours 1 O at 1.27 Å
O ×1 at 0.0332 0.0080 0.6612; neighbours 1 O at 1.26 Å
O ×1 at 0.3056 0.9848 0.5763; neighbours 1 O at 1.27 Å
O ×1 at 0.6762 0.9538 0.4014; neighbours 1 O at 1.27 Å
O ×1 at 0.8292 0.5360 0.3675; neighbours 1 O at 1.20 Å
O ×1 at 0.2970 0.4928 0.6773; neighbours 1 O at 1.27 Å, 1 Mn at 1.92 Å
O ×1 at 0.7850 0.0799 0.3638; neighbours 2 O at 1.27 Å
O ×1 at 0.1701 0.9054 0.6300; neighbours 2 O at 1.26 Å
Volume 442.5 Å³ per formula unit, formation energy -1.200 eV/atom